Crystal structure (computed, ±0.03 eV per atom)

K3Na5VMo7O20
Space group P1 (No. 1), 144 atoms in the conventional cell
Cell: a = 10.975 Å, b = 11.107 Å, c = 16.951 Å, α = 70.98 °, β = 71.44 °, γ = 89.96 °
K: neighbours 9 to 10 O at 2.46–3.53 Å
Na: neighbours 8 to 9 O at 2.18–3.05 Å
V: neighbours 4 O at 1.75–1.88 Å
Mo: neighbours 4 to 6 O at 1.84–2.42 Å, 0 to 2 Mo at 2.50–2.83 Å
O: neighbours 0 to 4 Mo at 1.84–2.42 Å, 0 to 4 Na at 2.18–3.05 Å, 0 to 4 K at 2.46–3.53 Å, 0 to 2 V at 1.75–1.88 Å
Volume 459.9 Å³ per formula unit, formation energy -69.24 eV per formula unit


Crystal structure (±5 kJ/mol per atom)

CsMg14Hf
Space group P-6m2 (No. 187), 16 atoms in the conventional cell
Cell: a = 6.587 Å, c = 10.544 Å
Cs ×1 at 0.0000 0.0000 0.0000
Hf ×1 at 0.0000 0.0000 0.5000
Mg ×3 at 0.0104 0.5052 0.0000
Mg ×3 at 0.9952 0.4976 0.5000
Mg ×6 at 0.1696 0.8304 0.2711
Mg ×2 at 0.6667 0.3333 0.2432
Volume 396.2 Å³ per formula unit, formation energy 316 kJ/mol
Same arrangement of atoms: CsMg14Ga, RbMg14Co